# Crystal structures (computed, from a machine-learned potential, ±0.03 eV/atom)

Sr2LaCl7
Space group P2_12_12_1 (No. 19), 40 atoms in the conventional cell
Cell: a = 6.469 Å, b = 10.049 Å, c = 16.395 Å
Sr ×4 at 0.4778 0.2324 0.3032
Sr ×4 at 0.5423 0.0540 0.9096
La ×4 at 0.4719 0.9951 0.6129
Cl ×4 at 0.5668 0.4216 0.4359
Cl ×4 at 0.7616 0.4318 0.2341
Cl ×4 at 0.7398 0.0171 0.2420
Cl ×4 at 0.7719 0.2761 0.8494
Cl ×4 at 0.7205 0.7861 0.5559
Cl ×4 at 0.5569 0.2700 0.6310
Cl ×4 at 0.5419 0.0560 0.4449
Volume 266.4 Å³ per formula unit, formation energy -2.816 eV/atom

CeInNb2O6
Space group I-42m (No. 121), 20 atoms in the conventional cell
Cell: a = 5.638 Å, c = 8.124 Å
Ce ×2 at 0.5000 0.5000 0.5000
Nb ×4 at 0.0000 0.5000 0.7500
In ×2 at 0.5000 0.5000 0.0000
O ×4 at 0.5000 0.0000 0.5000
O ×8 at 0.2951 0.7049 0.7388
Volume 129.1 Å³ per formula unit, formation energy -2.632 eV/atom

Y2CrFeO6
Space group P2_1/c (No. 14), 20 atoms in the conventional cell
Cell: a = 5.242 Å, b = 5.551 Å, c = 9.172 Å, β = 124.76 °
Y ×4 at 0.2681 0.4304 0.7500
Cr ×2 at 0.5000 0.5000 0.5000
Fe ×2 at 0.0000 0.5000 0.0000
O ×4 at 0.1426 0.0380 0.7517
O ×4 at 0.7501 0.1948 0.9442
O ×4 at 0.6339 0.8017 0.4441
Volume 109.6 Å³ per formula unit, formation energy -3.068 eV/atom

Fe2OF3
Space group Amm2 (No. 38), 48 atoms in the conventional cell
Cell: a = 12.251 Å, b = 6.792 Å, c = 6.540 Å
Fe ×2 at 0.0000 0.0000 0.9636
Fe ×4 at 0.2495 0.0000 0.0233
Fe ×2 at 0.5000 0.0000 0.0147
Fe ×4 at 0.6253 0.0000 0.4751
Fe ×4 at 0.1248 0.0000 0.4978
O ×2 at 0.5000 0.0000 0.3113
O ×4 at 0.2473 0.0000 0.3179
O ×2 at 0.0000 0.0000 0.6697
F ×8 at 0.1247 0.2934 0.4944
F ×8 at 0.3746 0.2913 0.5084
F ×2 at 0.0000 0.0000 0.2815
F ×4 at 0.2510 0.0000 0.7081
F ×2 at 0.5000 0.0000 0.7037
Volume 68.0 Å³ per formula unit, formation energy -2.252 eV/atom


# Crystal structure (±3 kJ/mol per atom)

LiCuNbO4
Space group P4_322 (No. 95), 28 atoms in the conventional cell
Cell: a = 5.768 Å, c = 9.336 Å
Li ×4 at 0.0000 0.2399 0.0000; neighbours 6 O at 2.01–2.42 Å
Nb ×4 at 0.2565 0.2565 0.6250; neighbours 4 O at 1.85 Å
Cu ×4 at 0.2416 0.5000 0.2500; neighbours 6 O at 1.96–2.41 Å
O ×8 at 0.0044 0.2576 0.2590; neighbours 1 Nb at 1.85 Å, 1 Cu at 1.96 Å, 2 Li at 2.01–2.42 Å
O ×8 at 0.2582 0.4844 0.9920; neighbours 1 Nb at 1.85 Å, 2 Cu at 1.98–2.41 Å, 1 Li at 2.05 Å
Volume 77.6 Å³ per formula unit, formation energy -1433 kJ/mol
Same arrangement of atoms: LiMnSnO4, LiMnSiO4